Relaxed crystal structures (calculated, ±0.05 eV per atom)

### C16TeN2I4
Space group P1 (No. 1), 23 atoms in the conventional cell
Cell: a = 8.550 Å, b = 8.896 Å, c = 8.921 Å, α = 105.03 °, β = 109.87 °, γ = 105.00 °
Te ×1 at 0.8734 0.7672 0.7390; neighbours 2 I at 2.71–3.08 Å
C ×1 at 0.4233 0.7536 0.0489; neighbours 1 C at 1.21 Å, 1 N at 1.43 Å
C ×1 at 0.6275 0.7387 0.2915; neighbours 1 C at 1.21 Å, 1 N at 1.44 Å
C ×1 at 0.6828 0.2376 0.7874; neighbours 1 C at 1.20 Å, 1 N at 1.42 Å
C ×1 at 0.4110 0.0481 0.7367; neighbours 1 C at 1.20 Å, 1 N at 1.42 Å
C ×1 at 0.5658 0.2858 0.9873; neighbours 1 C at 1.21 Å, 1 N at 1.43 Å
C ×1 at 0.4298 0.3113 0.7229; neighbours 1 C at 1.22 Å, 1 N at 1.43 Å
C ×1 at 0.3640 0.7481 0.2899; neighbours 1 C at 1.22 Å, 1 N at 1.44 Å
C ×1 at 0.5746 0.9912 0.3069; neighbours 1 C at 1.22 Å, 1 N at 1.44 Å
C ×1 at 0.3696 0.7032 0.8940; neighbours 1 C at 1.21 Å, 1 I at 2.16 Å
C ×1 at 0.6963 0.6523 0.3530; neighbours 1 C at 1.21 Å, 1 I at 2.14 Å
C ×1 at 0.8208 0.2424 0.7774; neighbours 1 C at 1.20 Å, 1 I at 1.99 Å
C ×1 at 0.3375 0.8978 0.6877; neighbours 1 C at 1.20 Å, 1 I at 2.09 Å
C ×1 at 0.5968 0.3117 0.1366; neighbours 1 C at 1.21 Å, 1 I at 2.20 Å
C ×1 at 0.3511 0.3914 0.6575; neighbours 1 C at 1.22 Å, 1 I at 2.46 Å
C ×1 at 0.2899 0.6887 0.3686; neighbours 1 C at 1.22 Å, 1 I at 2.38 Å
C ×1 at 0.6327 0.1448 0.3656; neighbours 1 C at 1.22 Å, 1 I at 2.40 Å
I ×1 at 0.3089 0.6464 0.6255; neighbours 4 C at 2.09–2.46 Å
I ×1 at 0.7056 0.4389 0.4183; neighbours 3 C at 2.14–2.40 Å, 1 Te at 3.08 Å
I ×1 at 0.0470 0.2736 0.7495; neighbours 1 C at 1.99 Å
I ×1 at 0.8722 0.6947 0.0156; neighbours 1 Te at 2.71 Å
N ×1 at 0.4972 0.8103 0.2328; neighbours 4 C at 1.43 Å
N ×1 at 0.5219 0.2221 0.8075; neighbours 4 C at 1.42 Å
Volume 569.5 Å³ per formula unit, formation energy 40.56 eV per formula unit

### Lu4CoB13
Space group P4/mnc (No. 128), 36 atoms in the conventional cell
Cell: a = 7.191 Å, c = 6.734 Å
Lu ×8 at 0.1840 0.3201 0.0000; neighbours 15 B at 2.51–2.87 Å, 1 Co at 2.65 Å, 7 Lu at 3.37–3.75 Å
Co ×2 at 0.0000 0.0000 0.0000; neighbours 8 B at 2.13 Å, 4 Lu at 2.65 Å
B ×16 at 0.6714 0.4608 0.2461; neighbours 3 B at 1.76–1.79 Å, 1 Co at 2.13 Å, 4 Lu at 2.51–2.65 Å
B ×8 at 0.4105 0.0895 0.2500; neighbours 3 B at 1.76–1.82 Å, 6 Lu at 2.66–2.87 Å
B ×2 at 0.5000 0.5000 0.0000; neighbours 4 Lu at 2.61 Å
Volume 174.1 Å³ per formula unit, formation energy -9.95 eV per formula unit

### NiMn5O12
Space group C2/m (No. 12), 36 atoms in the conventional cell
Cell: a = 4.914 Å, b = 8.541 Å, c = 9.013 Å, β = 90.01 °
Mn ×4 at 0.0000 0.1666 0.5000; neighbours 6 O at 1.90 Å
Mn ×4 at 0.0000 0.3334 0.0000; neighbours 6 O at 1.90 Å
Mn ×2 at 0.0000 0.5000 0.5000; neighbours 6 O at 1.90 Å
Ni ×2 at 0.5000 0.5000 0.0000; neighbours 6 O at 1.88 Å
O ×8 at 0.8357 0.1647 0.1052; neighbours 1 Ni at 1.88 Å, 2 Mn at 1.90 Å
O ×8 at 0.8336 0.3333 0.3938; neighbours 3 Mn at 1.90 Å
O ×4 at 0.8297 0.5000 0.1051; neighbours 1 Ni at 1.88 Å, 2 Mn at 1.90 Å
O ×4 at 0.1665 0.0000 0.6059; neighbours 3 Mn at 1.90 Å
Volume 189.1 Å³ per formula unit, formation energy -28.79 eV per formula unit

### GeNCl3
Space group R3m (No. 160), 15 atoms in the conventional cell
Cell: a = 10.496 Å, c = 3.998 Å
Ge ×3 at 0.3333 0.6667 0.2349; neighbours 2 N at 2.00 Å, 3 Cl at 2.13 Å
N ×3 at 0.0000 0.0000 0.0680; neighbours 2 Ge at 2.00 Å
Cl ×9 at 0.5680 0.7840 0.2351; neighbours 1 Ge at 2.13 Å
Volume 127.1 Å³ per formula unit, formation energy -0.21 eV per formula unit

Relaxed crystal structure (±3 kJ/mol per atom)

Tm4FeS7
Space group Cm (No. 8), 24 atoms in the conventional cell
Cell: a = 12.274 Å, b = 3.739 Å, c = 11.268 Å, β = 105.58 °
Tm ×2 at 0.8104 0.5000 0.2163; neighbours 8 S at 2.67–3.25 Å
Tm ×2 at 0.6976 0.0000 0.8045; neighbours 7 S at 2.67–2.93 Å
Tm ×2 at 0.5045 0.5000 0.0062; neighbours 6 S at 2.61–2.67 Å
Tm ×2 at 0.8854 0.0000 0.5657; neighbours 6 S at 2.61–2.74 Å
Fe ×2 at 0.6106 0.5000 0.4233; neighbours 6 S at 2.45–2.61 Å
S ×2 at 0.7520 0.5000 0.6371; neighbours 1 Fe at 2.56 Å, 4 Tm at 2.74–2.86 Å
S ×2 at 0.7283 0.0000 0.3543; neighbours 2 Fe at 2.61 Å, 3 Tm at 2.63–2.79 Å
S ×2 at 0.6661 0.0000 0.0536; neighbours 5 Tm at 2.67–2.93 Å
S ×2 at 0.8438 0.5000 0.9475; neighbours 5 Tm at 2.67–3.16 Å
S ×2 at 0.9677 0.0000 0.2241; neighbours 1 Fe at 2.45 Å, 3 Tm at 2.61–2.67 Å
S ×2 at 0.5384 0.5000 0.7838; neighbours 4 Tm at 2.65–2.67 Å
S ×2 at 0.9948 0.5000 0.4836; neighbours 2 Fe at 2.55 Å, 3 Tm at 2.61–3.25 Å
Volume 249.1 Å³ per formula unit, formation energy -2348 kJ/mol